## Relaxed crystal structures (calculated, ±1.2 kcal/mol per atom)

### Gd3CI3
Space group P2_1/m (No. 11), 14 atoms in the conventional cell
Cell: a = 8.623 Å, b = 3.900 Å, c = 11.670 Å, β = 92.20 °
Gd ×2 at 0.4163 0.7500 0.1015
Gd ×2 at 0.3856 0.7500 0.6764
Gd ×2 at 0.7991 0.7500 0.1179
C ×2 at 0.3820 0.7500 0.8826
I ×2 at 0.3509 0.7500 0.3792
I ×2 at 0.8833 0.7500 0.3774
I ×2 at 0.8854 0.7500 0.8635
Volume 196.1 Å³ per formula unit, formation energy -194 kcal/mol

### NaSrRe2
Space group R3m (No. 160), 12 atoms in the conventional cell
Cell: a = 4.288 Å, c = 17.891 Å
Na ×3 at 0.0000 0.0000 0.5228
Sr ×3 at 0.0000 0.0000 0.7418
Re ×3 at 0.6667 0.3333 0.6128
Re ×3 at 0.3333 0.6667 0.6221
Volume 95.0 Å³ per formula unit, formation energy 73 kcal/mol

### Be3Cu
Space group Fm-3m (No. 225), 16 atoms in the conventional cell
Cell: a = 5.205 Å
Be ×8 at 0.2500 0.2500 0.7500
Be ×4 at 0.0000 0.0000 0.0000
Cu ×4 at 0.0000 0.5000 0.0000
Volume 35.3 Å³ per formula unit, formation energy -2 kcal/mol

### Ba2CrNbO6
Space group P6_3/mmc (No. 194), 40 atoms in the conventional cell
Cell: a = 5.716 Å, c = 18.728 Å
Ba ×4 at 0.6667 0.3333 0.8596
Ba ×2 at 0.3333 0.6667 0.7500
Ba ×2 at 0.0000 0.0000 0.0000
Nb ×4 at 0.6667 0.3333 0.0646
Cr ×4 at 0.0000 0.0000 0.6835
O ×12 at 0.8305 0.6611 0.3788
O ×6 at 0.6966 0.8483 0.2500
O ×6 at 0.0000 0.5000 0.5000
Volume 132.5 Å³ per formula unit, formation energy -708 kcal/mol

### FeTiH
Space group Pmma (No. 51), 6 atoms in the conventional cell
Cell: a = 4.346 Å, b = 2.925 Å, c = 4.498 Å
Ti ×2 at 0.2500 0.0000 0.7491
Fe ×2 at 0.2500 0.5000 0.2029
H ×2 at 0.0000 0.5000 0.5000
Volume 28.6 Å³ per formula unit, formation energy -18 kcal/mol

### BaAl2O4
Space group P6_322 (No. 182), 14 atoms in the conventional cell
Cell: a = 5.180 Å, c = 8.853 Å
Ba ×2 at 0.0000 0.0000 0.2500
Al ×4 at 0.6667 0.3333 0.5538
O ×6 at 0.3518 0.0000 0.5000
O ×2 at 0.6667 0.3333 0.7500
Volume 102.9 Å³ per formula unit, formation energy -560 kcal/mol

### Li2VO2F
Space group Pm (No. 6), 24 atoms in the conventional cell
Cell: a = 5.070 Å, b = 5.833 Å, c = 7.202 Å, β = 90.13 °
Li ×1 at 0.6579 0.0000 0.1488
Li ×1 at 0.3373 0.0000 0.8480
Li ×1 at 0.3002 0.5000 0.8640
Li ×1 at 0.6911 0.5000 0.1432
Li ×2 at 0.8510 0.2583 0.8678
Li ×2 at 0.1572 0.2671 0.1435
V ×2 at 0.4941 0.2398 0.4934
V ×1 at 0.9995 0.0000 0.4978
V ×1 at 0.0121 0.5000 0.4961
O ×1 at 0.3235 0.0000 0.3373
O ×1 at 0.6623 0.0000 0.6492
O ×1 at 0.3464 0.5000 0.3505
O ×1 at 0.9976 0.5000 0.0015
O ×2 at 0.8290 0.2534 0.3538
O ×2 at 0.1715 0.2509 0.6480
F ×1 at 0.9984 0.0000 0.9989
F ×1 at 0.6661 0.5000 0.6598
F ×2 at 0.5008 0.2425 0.9957
Volume 53.2 Å³ per formula unit, formation energy -366 kcal/mol

### Pb5V3O12
Space group P2_1/m (No. 11), 40 atoms in the conventional cell
Cell: a = 9.935 Å, b = 7.348 Å, c = 10.033 Å, β = 119.67 °
V ×2 at 0.0129 0.7500 0.6187
V ×2 at 0.3785 0.7500 0.3949
V ×2 at 0.6030 0.7500 0.9824
Pb ×2 at 0.2489 0.7500 0.0024
Pb ×2 at 0.9915 0.7500 0.2458
Pb ×2 at 0.7478 0.7500 0.7598
Pb ×4 at 0.6646 0.9906 0.3244
O ×4 at 0.0815 0.9345 0.7362
O ×4 at 0.2603 0.9334 0.3435
O ×4 at 0.6513 0.9407 0.9103
O ×2 at 0.4838 0.7500 0.2980
O ×2 at 0.7119 0.7500 0.1927
O ×2 at 0.8135 0.7500 0.5153
O ×2 at 0.0934 0.7500 0.4993
O ×2 at 0.4966 0.7500 0.5939
O ×2 at 0.3957 0.7500 0.8964
Volume 318.2 Å³ per formula unit, formation energy -847 kcal/mol

---

### NaMg14W
Space group P4/mmm (No. 123), 16 atoms in the conventional cell
Cell: a = 6.245 Å, c = 8.915 Å
Na ×1 at 0.0000 0.0000 0.5000; neighbours 12 Mg at 3.12–3.17 Å
Mg ×1 at 0.0000 0.0000 0.0000; neighbours 12 Mg at 3.12–3.27 Å
Mg ×1 at 0.5000 0.5000 0.0000; neighbours 12 Mg at 3.11 Å
Mg ×2 at 0.5000 0.0000 0.5000; neighbours 8 Mg at 3.09 Å, 2 W at 3.12 Å, 2 Na at 3.12 Å
Mg ×2 at 0.5000 0.0000 0.0000; neighbours 12 Mg at 3.12–3.19 Å
Mg ×8 at 0.2632 0.7368 0.7421; neighbours 10 Mg at 2.96–3.29 Å, 1 W at 3.01 Å, 1 Na at 3.17 Å
W ×1 at 0.5000 0.5000 0.5000; neighbours 12 Mg at 3.01–3.12 Å
Volume 347.7 Å³ per formula unit, formation energy 62 kcal/mol
Same arrangement of atoms: LiMg14Mo, CaMg14Zr, NaMg14Mo, NaMg14Nb

### ZnSn2O4
Space group P2/c (No. 13), 28 atoms in the conventional cell
Cell: a = 6.114 Å, b = 7.045 Å, c = 12.152 Å, β = 114.65 °
Zn ×2 at 0.5000 0.0294 0.2500; neighbours 4 O at 1.98–2.10 Å
Zn ×2 at 0.0000 0.7723 0.7500; neighbours 4 O at 1.89–2.20 Å
Sn ×4 at 0.6929 0.6124 0.9414; neighbours 3 O at 2.11–2.16 Å
Sn ×2 at 0.0000 0.0000 0.0000; neighbours 6 O at 2.04–2.09 Å
Sn ×2 at 0.5000 0.0000 0.0000; neighbours 6 O at 2.06–2.09 Å
O ×4 at 0.6694 0.1164 0.9008; neighbours 1 Zn at 1.98 Å, 2 Sn at 2.04 Å
O ×4 at 0.8075 0.8368 0.0726; neighbours 3 Sn at 2.06–2.15 Å
O ×4 at 0.0911 0.2240 0.1197; neighbours 1 Zn at 1.89 Å, 2 Sn at 2.06–2.11 Å
O ×4 at 0.3900 0.8016 0.8598; neighbours 2 Sn at 2.09–2.16 Å, 2 Zn at 2.10–2.20 Å
Volume 118.9 Å³ per formula unit, formation energy -256 kcal/mol

### Ti2ReZn
Space group Fm-3m (No. 225), 16 atoms in the conventional cell
Cell: a = 6.238 Å
Ti ×8 at 0.2500 0.2500 0.2500; neighbours 4 Re at 2.70 Å, 4 Zn at 2.70 Å, 6 Ti at 3.12 Å
Zn ×4 at 0.5000 0.5000 0.5000; neighbours 8 Ti at 2.70 Å, 6 Re at 3.12 Å
Re ×4 at 0.0000 0.0000 0.0000; neighbours 8 Ti at 2.70 Å, 6 Zn at 3.12 Å
Volume 60.7 Å³ per formula unit, formation energy -24 kcal/mol
Same arrangement of atoms: ZrTaTc2, Yb2IrAg, Ta2VOs, CrFe2Ga